Crystal structure (calculated, ±0.03 eV per atom)

Ag4MgZn2O8
Space group P1 (No. 1), 15 atoms in the conventional cell
Cell: a = 6.109 Å, b = 6.199 Å, c = 6.388 Å, α = 114.43 °, β = 90.19 °, γ = 118.01 °
Mg ×1 at 0.8468 0.7529 0.7562; neighbours 4 O at 1.95–1.99 Å
Zn ×1 at 0.2490 0.2411 0.1140; neighbours 4 O at 1.90–2.15 Å
Zn ×1 at 0.3422 0.2242 0.6084; neighbours 6 O at 2.06–2.22 Å
Ag ×1 at 0.7928 0.4198 0.1653; neighbours 4 O at 2.23–2.39 Å
Ag ×1 at 0.3542 0.7373 0.6086; neighbours 6 O at 1.98–2.70 Å
Ag ×1 at 0.3540 0.7531 0.1101; neighbours 4 O at 1.96–2.02 Å
Ag ×1 at 0.8562 0.2266 0.6109; neighbours 4 O at 1.98–2.03 Å
O ×1 at 0.1958 0.8024 0.3833; neighbours 3 Ag at 1.98–2.32 Å, 1 Zn at 2.10 Å
O ×1 at 0.5838 0.1486 0.7834; neighbours 3 Ag at 1.98–2.23 Å, 1 Zn at 2.17 Å
O ×1 at 0.6803 0.3695 0.4941; neighbours 1 Mg at 1.98 Å, 2 Ag at 1.98–2.31 Å, 1 Zn at 2.10 Å
O ×1 at 0.5260 0.6140 0.2316; neighbours 1 Zn at 1.91 Å, 3 Ag at 1.96–2.59 Å
O ×1 at 0.1436 0.8609 0.9791; neighbours 1 Zn at 1.90 Å, 1 Mg at 1.95 Å, 2 Ag at 2.02–2.70 Å
O ×1 at 0.0463 0.1214 0.7718; neighbours 1 Mg at 1.98 Å, 1 Ag at 2.02 Å, 2 Zn at 2.06–2.15 Å
O ×1 at 0.1318 0.3219 0.4334; neighbours 2 Ag at 2.01 Å, 2 Zn at 2.10–2.13 Å
O ×1 at 0.5120 0.6770 0.8350; neighbours 2 Ag at 1.98–2.00 Å, 1 Mg at 1.99 Å, 1 Zn at 2.22 Å
Volume 188.5 Å³ per formula unit, formation energy -11.56 eV per formula unit